Reaction energies between solids at 0 K (computed, machine-learned potential)

2 NaI + CaSe -> Na2Se + CaI2   122 ± 17 kJ/mol
Ga2O3 + 2 GdN -> 2 GaN + Gd2O3   -329 ± 30 kJ/mol
BeF2 + ZnS -> BeS + ZnF2   207 ± 11 kJ/mol
3 CdTe + Y2Se3 -> 3 CdSe + Y2Te3   119 ± 30 kJ/mol


Nd2Te3 + Gd2Se3 -> Nd2Se3 + Gd2Te3   0.22 ± 0.3 eV
3 ZnS + 2 LuCl3 -> 3 ZnCl2 + Lu2S3   1.29 ± 0.3 eV
3 Na2Se + 2 AlF3 -> 6 NaF + Al2Se3   1.71 ± 0.5 eV
RbI + CsBr -> RbBr + CsI   -0.03 ± 0.03 eV
Mg3N2 + 2 AlBr3 -> 3 MgBr2 + 2 AlN   -7.60 ± 0.4 eV
Sr3N2 + Sc2O3 -> 3 SrO + 2 ScN   -4.10 ± 0.3 eV
Ga2Te3 + Lu2S3 -> Ga2S3 + Lu2Te3   1.51 ± 0.3 eV
Li2Te + SrSe -> Li2Se + SrTe   -0.04 ± 0.15 eV
4 YN + 3 ZrCl4 -> 4 YCl3 + Zr3N4   -7.83 ± 0.8 eV
3 CdBr2 + La2O3 -> 3 CdO + 2 LaBr3   1.73 ± 0.2 eV


Cs2O + 2 AgBr -> 2 CsBr + Ag2O
Formation energies (kcal/mol): Cs2O -81.1; AgBr -22.4; CsBr -95.6; Ag2O -8.3.
ΔE = 2×(-95.6) + 1×(-8.3) − 1×(-81.1) − 2×(-22.4) ≈ -74 ± 3 kcal/mol

3 Cs2Te + 2 NdBr3 -> 6 CsBr + Nd2Te3
Formation energies (kcal/mol): Cs2Te -84.7; NdBr3 -201.2; CsBr -95.6; Nd2Te3 -198.7.
ΔE = 6×(-95.6) + 1×(-198.7) − 3×(-84.7) − 2×(-201.2) ≈ -116 ± 12 kcal/mol

3 BeSe + Sr3N2 -> Be3N2 + 3 SrSe
Formation energies (kcal/mol): BeSe -49; Sr3N2 -68; Be3N2 -144; SrSe -110.
ΔE = 1×(-144) + 3×(-110) − 3×(-49) − 1×(-68) = -259 ± 9 kcal/mol


2 AgI + BaBr2 = 2 AgBr + BaI2
Formation energies (kcal/mol): AgI -14.9; BaBr2 -178.6; AgBr -22.4; BaI2 -145.8.
ΔE = 2×(-22.4) + 1×(-145.8) − 2×(-14.9) − 1×(-178.6) ≈ 18 ± 1.2 kcal/mol

3 K2Te + 2 AlCl3 = 6 KCl + Al2Te3
Formation energies (kcal/mol): K2Te -82.0; AlCl3 -169.9; KCl -104.4; Al2Te3 -65.2.
ΔE = 6×(-104.4) + 1×(-65.2) − 3×(-82.0) − 2×(-169.9) ≈ -106 ± 12 kcal/mol

2 CsF + CdBr2 = 2 CsBr + CdF2
Formation energies (kcal/mol): CsF -132.7; CdBr2 -73.0; CsBr -95.6; CdF2 -168.6.
ΔE = 2×(-95.6) + 1×(-168.6) − 2×(-132.7) − 1×(-73.0) ≈ -21 ± 1.2 kcal/mol

GaF3 + YCl3 = GaCl3 + YF3
Formation energies (kcal/mol): GaF3 -271.3; YCl3 -243.3; GaCl3 -124.8; YF3 -414.5.
ΔE = 1×(-124.8) + 1×(-414.5) − 1×(-271.3) − 1×(-243.3) ≈ -25 ± 1.3 kcal/mol

Ca3N2 + 2 YF3 = 3 CaF2 + 2 YN
Formation energies (kcal/mol): Ca3N2 -97.2; YF3 -414.5; CaF2 -294.6; YN -88.9.
ΔE = 3×(-294.6) + 2×(-88.9) − 1×(-97.2) − 2×(-414.5) ≈ -135 ± 10 kcal/mol

Ga2Te3 + Gd2O3 = Ga2O3 + Gd2Te3
Formation energies (kcal/mol): Ga2Te3 -47; Gd2O3 -440; Ga2O3 -263; Gd2Te3 -189.
ΔE = 1×(-263) + 1×(-189) − 1×(-47) − 1×(-440) = 35 ± 7 kcal/mol

BeBr2 + ZnTe = BeTe + ZnBr2
Formation energies (kcal/mol): BeBr2 -85; ZnTe -28; BeTe -26; ZnBr2 -77.
ΔE = 1×(-26) + 1×(-77) − 1×(-85) − 1×(-28) = 10 ± 3 kcal/mol

2 Y2S3 + Hf3N4 = 4 YN + 3 HfS2
Formation energies (kcal/mol): Y2S3 -281; Hf3N4 -285; YN -89; HfS2 -123.
ΔE = 4×(-89) + 3×(-123) − 2×(-281) − 1×(-285) = 122 ± 13 kcal/mol

La2O3 + 2 NdBr3 = 2 LaBr3 + Nd2O3
Formation energies (kcal/mol): La2O3 -428.3; NdBr3 -201.2; LaBr3 -211.5; Nd2O3 -431.8.
ΔE = 2×(-211.5) + 1×(-431.8) − 1×(-428.3) − 2×(-201.2) ≈ -24 ± 5 kcal/mol

3 Li2Te + 2 YF3 = 6 LiF + Y2Te3
Formation energies (kcal/mol): Li2Te -83.11; YF3 -414.50; LiF -148.15; Y2Te3 -194.02.
ΔE = 6×(-148.15) + 1×(-194.02) − 3×(-83.11) − 2×(-414.50) ≈ -5 ± 12 kcal/mol